# Crystal structures (computed, machine-learned potential, ±5 kJ/mol per atom)

### RbLi2V2B3O9
Space group P2/c (No. 13), 34 atoms in the conventional cell
Cell: a = 5.695 Å, b = 5.107 Å, c = 12.894 Å, β = 92.67 °
Rb ×2 at 0.0000 0.7444 0.2500; neighbours 12 O at 2.76–3.73 Å
Li ×4 at 0.4869 0.8753 0.3549; neighbours 4 O at 1.84–2.03 Å
V ×4 at 0.2637 0.3491 0.0338; neighbours 6 O at 1.95–2.30 Å
B ×4 at 0.2129 0.1928 0.4556; neighbours 3 O at 1.35–1.40 Å
B ×2 at 0.5000 0.3671 0.2500; neighbours 3 O at 1.35–1.40 Å
O ×4 at 0.0644 0.3835 0.4166; neighbours 1 B at 1.37 Å, 2 V at 2.01–2.30 Å, 1 Rb at 2.84 Å
O ×4 at 0.1940 0.9334 0.4352; neighbours 1 B at 1.35 Å, 1 V at 1.95 Å, 1 Li at 2.03 Å, 1 Rb at 2.76 Å
O ×4 at 0.3862 0.7067 0.0250; neighbours 1 B at 1.40 Å, 1 Li at 1.89 Å, 2 V at 1.96–2.18 Å, 1 Rb at 3.73 Å
O ×4 at 0.4042 0.2229 0.1657; neighbours 1 B at 1.40 Å, 1 Li at 1.90 Å, 1 V at 1.95 Å, 2 Rb at 3.56–3.72 Å
O ×2 at 0.5000 0.6312 0.2500; neighbours 1 B at 1.35 Å, 2 Li at 1.84 Å, 2 Rb at 2.91 Å
Volume 187.3 Å³ per formula unit, formation energy -4183 kJ/mol

### CsRb5K7
Space group P6_3/mmc (No. 194), 26 atoms in the conventional cell
Cell: a = 8.728 Å, c = 31.441 Å
Cs ×2 at 0.6667 0.3333 0.7500; neighbours 6 K at 4.95 Å, 9 Rb at 5.04–5.52 Å
K ×2 at 0.0000 0.0000 0.0000; neighbours 6 K at 4.39 Å, 6 Rb at 5.09 Å
K ×12 at 0.8320 0.6640 0.8860; neighbours 5 K at 4.33–4.40 Å, 6 Rb at 4.81–5.20 Å, 1 Cs at 4.95 Å
Rb ×2 at 0.0000 0.0000 0.7500; neighbours 6 K at 4.97 Å, 3 Cs at 5.04 Å
Rb ×4 at 0.6667 0.3333 0.0239; neighbours 4 Rb at 4.86–5.26 Å, 12 K at 5.00–5.20 Å
Rb ×4 at 0.6667 0.3333 0.1786; neighbours 2 Rb at 4.49–4.86 Å, 6 K at 4.81 Å, 3 Cs at 5.52 Å
Volume 1037.2 Å³ per formula unit, formation energy 13 kJ/mol

### MgV2H2P2O10
Space group P1 (No. 1), 17 atoms in the conventional cell
Cell: a = 5.185 Å, b = 5.350 Å, c = 7.238 Å, α = 107.63 °, β = 109.98 °, γ = 96.36 °
Mg ×1 at 0.7442 0.4166 0.7316; neighbours 5 O at 1.96–2.11 Å
V ×1 at 0.9982 0.0132 0.4892; neighbours 6 O at 1.94–2.08 Å
V ×1 at 0.0199 0.0321 0.0167; neighbours 6 O at 1.89–2.10 Å
P ×1 at 0.6758 0.3928 0.2448; neighbours 4 O at 1.52–1.56 Å
P ×1 at 0.3294 0.6593 0.7548; neighbours 4 O at 1.52–1.55 Å
H ×1 at 0.2361 0.8001 0.2567; neighbours 1 O at 0.97 Å
H ×1 at 0.6588 0.9514 0.6544; neighbours 1 O at 0.98 Å
O ×1 at 0.8470 0.0737 0.7273; neighbours 1 H at 0.98 Å, 1 Mg at 1.96 Å, 2 V at 2.07 Å
O ×1 at 0.7494 0.2805 0.4274; neighbours 1 P at 1.56 Å, 1 V at 2.08 Å, 1 Mg at 2.11 Å
O ×1 at 0.3138 0.3560 0.6450; neighbours 1 P at 1.55 Å, 1 V at 2.03 Å, 1 Mg at 2.06 Å
O ×1 at 0.3783 0.2507 0.0798; neighbours 1 P at 1.52 Å, 1 V at 1.91 Å
O ×1 at 0.8858 0.3527 0.1403; neighbours 1 P at 1.52 Å, 1 V at 2.00 Å
O ×1 at 0.1229 0.6810 0.8640; neighbours 1 P at 1.53 Å, 1 Mg at 2.01 Å, 1 V at 2.10 Å
O ×1 at 0.6445 0.7561 0.9022; neighbours 1 P at 1.54 Å, 1 V at 2.04 Å, 1 Mg at 2.09 Å
O ×1 at 0.6880 0.6949 0.3438; neighbours 1 P at 1.54 Å, 1 V at 1.94 Å
O ×1 at 0.2754 0.8108 0.6039; neighbours 1 P at 1.52 Å, 1 V at 2.00 Å
O ×1 at 0.1325 0.9406 0.2610; neighbours 1 H at 0.97 Å, 2 V at 1.89–1.95 Å
Volume 174.6 Å³ per formula unit, formation energy -3992 kJ/mol

### TcF6
Space group Im-3m (No. 229), 14 atoms in the conventional cell
Cell: a = 6.258 Å
Tc ×2 at 0.0000 0.0000 0.0000; neighbours 6 F at 1.81 Å
F ×12 at 0.7896 0.5000 0.5000; neighbours 1 Tc at 1.81 Å
Volume 122.5 Å³ per formula unit, formation energy -1204 kJ/mol